Crystal structures (computed, ±1.2 kcal/mol per atom)

### LiBaAl3H2P2O14
Space group Cm (No. 8), 46 atoms in the conventional cell
Cell: a = 12.527 Å, b = 6.510 Å, c = 7.450 Å, β = 122.73 °
Ba ×2 at 0.4930 0.5000 0.0079; neighbours 12 O at 2.66–3.61 Å
Li ×2 at 0.5354 0.0000 0.2462; neighbours 4 O at 1.86–2.19 Å
Al ×2 at 0.4960 0.5000 0.5167; neighbours 6 O at 1.83–1.86 Å
Al ×4 at 0.7466 0.2539 0.5119; neighbours 6 O at 1.85–1.94 Å
P ×2 at 0.2111 0.5000 0.1296; neighbours 4 O at 1.48–1.58 Å
P ×2 at 0.7777 0.5000 0.8847; neighbours 4 O at 1.51–1.55 Å
H ×2 at 0.6670 0.0000 0.6617; neighbours 1 O at 0.98 Å
H ×2 at 0.3183 0.0000 0.3522; neighbours 1 O at 0.97 Å
O ×2 at 0.6417 0.0000 0.8941; neighbours 1 P at 1.48 Å
O ×2 at 0.3610 0.0000 0.1247; neighbours 1 P at 1.51 Å, 1 Li at 1.86 Å
O ×2 at 0.3567 0.5000 0.2375; neighbours 1 P at 1.55 Å, 1 Al at 1.86 Å, 1 Ba at 3.00 Å
O ×2 at 0.6343 0.5000 0.7976; neighbours 1 P at 1.55 Å, 1 Al at 1.86 Å, 1 Ba at 2.93 Å
O ×4 at 0.1726 0.3151 0.2207; neighbours 1 P at 1.58 Å, 1 Al at 1.90 Å, 1 Li at 2.19 Å, 1 Ba at 2.82 Å
O ×4 at 0.8080 0.3098 0.7946; neighbours 1 P at 1.55 Å, 1 Al at 1.85 Å, 1 Ba at 2.82 Å
O ×2 at 0.6755 0.0000 0.5380; neighbours 1 H at 0.98 Å, 1 Li at 1.92 Å, 2 Al at 1.94 Å, 1 Ba at 3.61 Å
O ×2 at 0.3056 0.0000 0.4701; neighbours 1 H at 0.97 Å, 2 Al at 1.86 Å, 1 Ba at 3.55 Å
O ×4 at 0.5877 0.3836 0.4169; neighbours 1 O at 1.52 Å, 2 Al at 1.84–1.91 Å, 1 Ba at 2.71 Å
O ×4 at 0.4002 0.3836 0.6072; neighbours 1 O at 1.52 Å, 2 Al at 1.83–1.88 Å, 1 Ba at 2.66 Å
Volume 255.6 Å³ per formula unit, formation energy -1328 kcal/mol

### BaMgAl3H2P2O14
Space group P1 (No. 1), 23 atoms in the conventional cell
Cell: a = 6.905 Å, b = 6.911 Å, c = 6.967 Å, α = 118.24 °, β = 90.48 °, γ = 118.62 °
Ba ×1 at 0.9931 0.9974 0.9919; neighbours 12 O at 2.68–3.05 Å
Mg ×1 at 0.5517 0.0368 0.6205; neighbours 5 O at 1.93–2.28 Å
Al ×1 at 0.5049 0.0194 0.0197; neighbours 6 O at 1.81–1.96 Å
Al ×1 at 0.0015 0.4881 0.4908; neighbours 6 O at 1.86–1.97 Å
Al ×1 at 0.9883 0.4885 0.0045; neighbours 6 O at 1.82–1.98 Å
P ×1 at 0.2983 0.3872 0.6949; neighbours 4 O at 1.51–1.58 Å
P ×1 at 0.6885 0.6008 0.3011; neighbours 4 O at 1.52–1.55 Å
H ×1 at 0.7303 0.4454 0.7045; neighbours 1 O at 0.98 Å
H ×1 at 0.2863 0.5861 0.2857; neighbours 1 O at 0.98 Å
O ×1 at 0.4170 0.2396 0.6339; neighbours 1 P at 1.51 Å, 1 Mg at 1.99 Å
O ×1 at 0.5925 0.7729 0.3877; neighbours 1 P at 1.52 Å, 1 Mg at 1.93 Å
O ×1 at 0.4883 0.6905 0.8232; neighbours 1 P at 1.58 Å, 1 Al at 1.96 Å, 1 Ba at 2.92 Å
O ×1 at 0.4816 0.3097 0.1639; neighbours 1 P at 1.55 Å, 1 Al at 1.86 Å, 1 Ba at 2.83 Å
O ×1 at 0.1537 0.3396 0.8518; neighbours 1 P at 1.53 Å, 1 Al at 1.90 Å, 1 Ba at 2.73 Å
O ×1 at 0.1447 0.3161 0.4826; neighbours 1 P at 1.53 Å, 1 Al at 1.86 Å, 1 Ba at 2.87 Å
O ×1 at 0.8465 0.6526 0.5027; neighbours 1 P at 1.55 Å, 1 Al at 1.88 Å, 1 Ba at 2.87 Å
O ×1 at 0.8345 0.6563 0.1459; neighbours 1 P at 1.54 Å, 1 Al at 1.89 Å, 1 Ba at 2.80 Å
O ×1 at 0.8640 0.4319 0.7133; neighbours 1 H at 0.98 Å, 2 Al at 1.92–1.98 Å, 1 Mg at 2.28 Å, 1 Ba at 3.05 Å
O ×1 at 0.1275 0.5420 0.2708; neighbours 1 H at 0.98 Å, 2 Al at 1.87 Å, 1 Ba at 2.92 Å
O ×1 at 0.7485 0.1532 0.2495; neighbours 2 Al at 1.82–1.91 Å, 1 Ba at 2.68 Å
O ×1 at 0.7400 0.1687 0.9207; neighbours 2 Al at 1.81 Å, 1 Mg at 1.98 Å, 1 Ba at 2.69 Å
O ×1 at 0.2418 0.8244 0.0778; neighbours 2 Al at 1.86–1.92 Å, 1 Ba at 2.71 Å
O ×1 at 0.2827 0.8226 0.7286; neighbours 2 Al at 1.91–1.97 Å, 1 Mg at 2.16 Å, 1 Ba at 3.02 Å
Volume 244.9 Å³ per formula unit, formation energy -1349 kcal/mol

### Ba3AlHO4
Space group Pnma (No. 62), 36 atoms in the conventional cell
Cell: a = 10.416 Å, b = 8.124 Å, c = 7.208 Å
Ba ×8 at 0.6655 0.5252 0.8983; neighbours 7 O at 2.74–3.18 Å, 2 H at 2.85–2.89 Å
Ba ×4 at 0.5358 0.7500 0.4015; neighbours 6 O at 2.62–2.82 Å, 2 H at 2.81–2.99 Å
Al ×4 at 0.8964 0.7500 0.6892; neighbours 4 O at 1.75–1.77 Å
H ×4 at 0.7700 0.7500 0.1611; neighbours 6 Ba at 2.81–2.99 Å
O ×8 at 0.9278 0.5651 0.8057; neighbours 1 Al at 1.75 Å, 5 Ba at 2.68–3.18 Å
O ×4 at 0.9883 0.7500 0.4821; neighbours 1 Al at 1.77 Å, 5 Ba at 2.74–2.82 Å
O ×4 at 0.7313 0.7500 0.6294; neighbours 1 Al at 1.77 Å, 5 Ba at 2.62–2.99 Å
Volume 152.5 Å³ per formula unit, formation energy -582 kcal/mol

### Ba2Al4H14Si6O27
Space group P1 (No. 1), 53 atoms in the conventional cell
Cell: a = 8.033 Å, b = 9.186 Å, c = 9.289 Å, α = 64.53 °, β = 87.99 °, γ = 83.63 °
Ba ×1 at 0.0531 0.4581 0.0827; neighbours 8 O at 2.59–3.29 Å, 2 H at 2.70–2.92 Å
Ba ×1 at 0.4418 0.0733 0.9563; neighbours 8 O at 2.66–3.32 Å, 2 H at 3.02 Å
Al ×1 at 0.7360 0.4947 0.7084; neighbours 5 O at 1.77–2.07 Å
Al ×1 at 0.3121 0.5145 0.6742; neighbours 5 O at 1.77–2.01 Å
Al ×1 at 0.8440 0.0148 0.3888; neighbours 4 O at 1.70–1.78 Å
Al ×1 at 0.1544 0.0284 0.2399; neighbours 1 H at 1.66 Å, 5 O at 1.79–1.99 Å
Si ×1 at 0.9486 0.9295 0.9042; neighbours 2 H at 1.44–1.47 Å, 2 O at 1.65 Å
Si ×1 at 0.9210 0.7020 0.6402; neighbours 4 O at 1.62–1.65 Å
Si ×1 at 0.0511 0.2568 0.7153; neighbours 4 O at 1.57–1.74 Å
Si ×1 at 0.4595 0.1069 0.3445; neighbours 4 O at 1.57–1.75 Å
Si ×1 at 0.3986 0.7105 0.2879; neighbours 4 O at 1.60–1.68 Å
Si ×1 at 0.4601 0.6296 0.8874; neighbours 2 H at 1.46 Å, 2 O at 1.60–1.66 Å
H ×1 at 0.5210 0.7635 0.6209; neighbours 1 O at 0.98 Å
H ×1 at 0.5612 0.3374 0.6621; neighbours 1 O at 0.97 Å
H ×1 at 0.1745 0.7880 0.5522; neighbours 1 O at 1.03 Å
H ×1 at 0.7586 0.9539 0.7313; neighbours 1 O at 0.98 Å
H ×1 at 0.0936 0.1520 0.0544; neighbours 1 Al at 1.66 Å, 2 Ba at 2.92–3.02 Å
H ×1 at 0.6734 0.4928 0.2037; neighbours 1 O at 0.97 Å
H ×1 at 0.0308 0.7809 0.8991; neighbours 1 Si at 1.47 Å, 1 Ba at 2.70 Å
H ×1 at 0.9246 0.9241 0.0610; neighbours 1 Si at 1.44 Å
H ×1 at 0.5848 0.5271 0.0105; neighbours 1 Si at 1.46 Å
H ×1 at 0.3960 0.7815 0.8981; neighbours 1 Si at 1.48 Å, 1 Ba at 3.02 Å
H ×1 at 0.3583 0.4731 0.3046; neighbours 1 O at 0.96 Å
H ×1 at 0.6855 0.7239 0.2071; neighbours 1 O at 1.02 Å
H ×1 at 0.0327 0.1807 0.4043; neighbours 1 O at 0.97 Å
H ×1 at 0.9499 0.8031 0.3041; neighbours 1 O at 0.96 Å
O ×1 at 0.8746 0.5693 0.8163; neighbours 1 Si at 1.63 Å, 1 Al at 1.89 Å, 1 Ba at 2.64 Å
O ×1 at 0.2125 0.3350 0.7329; neighbours 1 Si at 1.60 Å, 1 Al at 1.77 Å, 1 Ba at 2.91 Å
O ×1 at 0.5701 0.6777 0.7210; neighbours 1 H at 0.98 Å, 1 Si at 1.66 Å, 1 Al at 2.07 Å
O ×1 at 0.5426 0.3933 0.7302; neighbours 1 H at 0.97 Å, 2 Al at 1.86–2.01 Å, 1 Ba at 2.97 Å
O ×1 at 0.8675 0.3144 0.7463; neighbours 1 Si at 1.57 Å, 1 Al at 1.77 Å
O ×1 at 0.0838 0.0602 0.8053; neighbours 2 Si at 1.63–1.65 Å, 1 Ba at 3.28 Å
O ×1 at 0.7582 0.9755 0.8257; neighbours 1 H at 0.98 Å, 1 Si at 1.65 Å, 1 Ba at 2.99 Å
O ×1 at 0.5136 0.1722 0.5732; neighbours 1 O at 1.33 Å, 1 Ba at 3.32 Å
O ×1 at 0.3178 0.5318 0.8648; neighbours 1 Si at 1.60 Å, 1 Al at 1.85 Å, 1 Ba at 2.81 Å
O ×1 at 0.3879 0.6132 0.4775; neighbours 1 Si at 1.60 Å, 1 Al at 1.77 Å
O ×1 at 0.8168 0.6426 0.5331; neighbours 1 Si at 1.62 Å, 1 Al at 1.77 Å
O ×1 at 0.0587 0.2778 0.5197; neighbours 1 O at 1.33 Å, 1 Si at 1.74 Å
O ×1 at 0.1259 0.6796 0.6169; neighbours 1 H at 1.03 Å, 1 Si at 1.65 Å, 1 Al at 1.92 Å
O ×1 at 0.2329 0.9463 0.4623; neighbours 1 O at 1.48 Å, 1 Al at 1.97 Å
O ×1 at 0.8650 0.8932 0.5928; neighbours 1 Si at 1.63 Å, 1 Al at 1.74 Å
O ×1 at 0.4178 0.9248 0.4727; neighbours 1 O at 1.48 Å, 1 Si at 1.65 Å
O ×1 at 0.4185 0.2330 0.4414; neighbours 1 O at 1.33 Å, 1 Si at 1.75 Å
O ×1 at 0.8434 0.6349 0.1749; neighbours 1 O at 1.49 Å, 1 Ba at 2.59 Å
O ×1 at 0.0925 0.4245 0.4147; neighbours 1 O at 1.33 Å, 1 Ba at 2.99 Å
O ×1 at 0.3599 0.5782 0.2157; neighbours 1 H at 0.96 Å, 1 Si at 1.68 Å, 1 Ba at 3.29 Å
O ×1 at 0.7806 0.4728 0.2566; neighbours 1 H at 0.97 Å, 1 O at 1.49 Å, 1 Ba at 2.70 Å
O ×1 at 0.3326 0.1716 0.1987; neighbours 1 Si at 1.58 Å, 1 Al at 1.97 Å, 2 Ba at 2.84–3.09 Å
O ×1 at 0.5727 0.7862 0.2089; neighbours 1 H at 1.02 Å, 1 Si at 1.64 Å, 1 Ba at 2.79 Å
O ×1 at 0.9656 0.9072 0.3003; neighbours 1 H at 0.96 Å, 2 Al at 1.74–1.91 Å
O ×1 at 0.9941 0.1575 0.3188; neighbours 1 H at 0.97 Å, 2 Al at 1.78–1.99 Å, 1 Ba at 2.77 Å
O ×1 at 0.2729 0.8736 0.1987; neighbours 1 Si at 1.61 Å, 1 Al at 1.79 Å, 1 Ba at 2.66 Å
O ×1 at 0.6517 0.1048 0.3070; neighbours 1 Si at 1.57 Å, 1 Al at 1.70 Å
Volume 614.9 Å³ per formula unit, formation energy -2308 kcal/mol

### Ba2Ho2Al3Si5N11O3
Space group P3 (No. 143), 26 atoms in the conventional cell
Cell: a = 6.122 Å, c = 10.105 Å
Ba ×1 at 0.0000 0.0000 0.1508; neighbours 3 N at 2.63 Å, 3 O at 2.81 Å
Ba ×1 at 0.3333 0.6667 0.6584; neighbours 6 N at 2.53–2.71 Å, 3 O at 3.43 Å
Ho ×1 at 0.0000 0.0000 0.6628; neighbours 6 N at 2.40–2.50 Å
Ho ×1 at 0.3333 0.6667 0.3353; neighbours 6 N at 2.33–2.46 Å
Al ×3 at 0.7985 0.1441 0.4361; neighbours 4 N at 1.85–1.97 Å
Si ×1 at 0.6667 0.3333 0.7054; neighbours 4 N at 1.74 Å
Si ×1 at 0.6667 0.3333 0.2115; neighbours 4 N at 1.69–1.99 Å
Si ×3 at 0.9980 0.4558 0.9263; neighbours 2 N at 1.68–1.99 Å, 2 O at 1.69–1.72 Å
N ×3 at 0.6470 0.0614 0.2640; neighbours 1 Si at 1.69 Å, 1 Al at 1.92 Å, 1 Ho at 2.33 Å, 1 Ba at 2.63 Å
N ×1 at 0.6667 0.3333 0.5335; neighbours 1 Si at 1.74 Å, 3 Al at 1.97 Å
N ×1 at 0.6667 0.3333 0.0145; neighbours 4 Si at 1.99 Å
N ×3 at 0.9108 0.3069 0.7797; neighbours 2 Si at 1.68–1.75 Å, 1 Ho at 2.50 Å, 1 Ba at 2.71 Å
N ×3 at 0.1820 0.8701 0.4916; neighbours 2 Al at 1.85 Å, 2 Ho at 2.40–2.46 Å, 1 Ba at 2.53 Å
O ×3 at 0.6080 0.8428 0.9653; neighbours 2 Si at 1.69–1.72 Å, 2 Ba at 2.81–3.43 Å
Volume 328.0 Å³ per formula unit, formation energy -896 kcal/mol

### Ba6Ho2Al2Rh2O15
Space group Amm2 (No. 38), 54 atoms in the conventional cell
Cell: a = 14.530 Å, b = 5.863 Å, c = 10.170 Å
Ba ×4 at 0.6878 0.5000 0.1663; neighbours 9 O at 2.54–3.24 Å
Ba ×2 at 0.5000 0.0000 0.0246; neighbours 7 O at 2.68–3.18 Å
Ba ×4 at 0.1447 0.0000 0.3252; neighbours 11 O at 2.70–3.62 Å
Ba ×2 at 0.0000 0.0000 0.0038; neighbours 10 O at 2.82–3.15 Å
Ho ×4 at 0.7489 0.0000 0.0037; neighbours 6 O at 2.16–2.28 Å
Al ×4 at 0.6145 0.0000 0.3438; neighbours 4 O at 1.75 Å
Rh ×4 at 0.0842 0.5000 0.1711; neighbours 5 O at 1.99–2.05 Å, 1 Rh at 2.45 Å
O ×8 at 0.6405 0.2417 0.4394; neighbours 1 Al at 1.76 Å, 1 Ho at 2.28 Å, 4 Ba at 2.69–3.62 Å
O ×4 at 0.6812 0.0000 0.2000; neighbours 1 Al at 1.75 Å, 1 Ho at 2.23 Å, 4 Ba at 2.83–3.18 Å
O ×4 at 0.8247 0.5000 0.3213; neighbours 1 Rh at 2.02 Å, 1 Ho at 2.16 Å, 4 Ba at 2.54–3.15 Å
O ×8 at 0.8440 0.7347 0.0731; neighbours 1 Rh at 1.99 Å, 1 Ho at 2.20 Å, 4 Ba at 2.82–3.00 Å
O ×2 at 0.5000 0.0000 0.2883; neighbours 2 Al at 1.76 Å, 1 Ba at 2.68 Å
O ×4 at 0.0000 0.2667 0.2612; neighbours 2 Rh at 2.05 Å, 4 Ba at 2.70–3.05 Å
Volume 433.2 Å³ per formula unit, formation energy -1810 kcal/mol